## Relaxed crystal structures (calculated, from a machine-learned potential, ±0.7 kcal/mol per atom)

### Eu2CrZrO6
Space group Fm-3m (No. 225), 40 atoms in the conventional cell
Cell: a = 7.917 Å
Eu ×8 at 0.2500 0.7500 0.7500; neighbours 12 O at 2.80 Å
Zr ×4 at 0.0000 0.5000 0.0000; neighbours 6 O at 2.04 Å
Cr ×4 at 0.0000 0.5000 0.5000; neighbours 6 O at 1.92 Å
O ×24 at 0.7428 0.5000 0.0000; neighbours 1 Cr at 1.92 Å, 1 Zr at 2.04 Å, 4 Eu at 2.80 Å
Volume 124.1 Å³ per formula unit, formation energy -732 kcal/mol

### CrF4
Space group C2/c (No. 15), 80 atoms in the conventional cell
Cell: a = 14.415 Å, b = 9.621 Å, c = 7.147 Å, β = 102.51 °
Cr ×8 at 0.0027 0.2593 0.4978; neighbours 6 F at 1.70–1.93 Å
Cr ×8 at 0.3118 0.5019 0.8900; neighbours 6 F at 1.69–1.93 Å
F ×8 at 0.1056 0.1468 0.0000; neighbours 2 Cr at 1.90–1.92 Å
F ×8 at 0.9323 0.0918 0.9005; neighbours 2 Cr at 1.93 Å
F ×8 at 0.3172 0.4350 0.6434; neighbours 2 Cr at 1.89 Å
F ×8 at 0.2167 0.3996 0.8947; neighbours 1 Cr at 1.69 Å
F ×8 at 0.9322 0.6053 0.9043; neighbours 1 Cr at 1.70 Å
F ×8 at 0.7432 0.3499 0.2021; neighbours 1 Cr at 1.69 Å
F ×4 at 0.0000 0.8116 0.7500; neighbours 2 Cr at 1.89 Å
F ×8 at 0.8894 0.3338 0.9892; neighbours 1 Cr at 1.70 Å
F ×4 at 0.0000 0.6836 0.2500; neighbours 2 Cr at 1.89 Å
Volume 60.5 Å³ per formula unit, formation energy -284 kcal/mol

### Cr2F5
Space group C2/c (No. 15), 28 atoms in the conventional cell
Cell: a = 7.706 Å, b = 7.458 Å, c = 7.113 Å, β = 120.37 °
Cr ×4 at 0.7500 0.2500 0.0000; neighbours 4 F at 1.95–2.01 Å
Cr ×4 at 0.2500 0.2500 0.0000; neighbours 6 F at 1.88–1.91 Å
F ×8 at 0.3165 0.4952 0.0388; neighbours 2 Cr at 1.88–1.95 Å
F ×4 at 0.5000 0.1873 0.2500; neighbours 2 Cr at 1.90 Å
F ×8 at 0.8707 0.2754 0.3235; neighbours 2 Cr at 1.91–2.01 Å
Volume 88.2 Å³ per formula unit, formation energy -460 kcal/mol

### CrF5
Space group P2_1/c (No. 14), 24 atoms in the conventional cell
Cell: a = 4.926 Å, b = 9.310 Å, c = 7.333 Å, β = 112.79 °
Cr ×4 at 0.8553 0.7442 0.6273; neighbours 6 F at 1.69–2.08 Å
F ×4 at 0.5426 0.8471 0.5858; neighbours 1 Cr at 1.74 Å
F ×4 at 0.6424 0.6150 0.4770; neighbours 1 Cr at 1.69 Å
F ×4 at 0.9327 0.3931 0.7998; neighbours 1 Cr at 1.69 Å
F ×4 at 0.8327 0.1410 0.8378; neighbours 1 Cr at 1.75 Å
F ×4 at 0.8630 0.6848 0.8597; neighbours 2 Cr at 1.78–2.08 Å
Volume 77.5 Å³ per formula unit, formation energy -279 kcal/mol

### CrF3
Space group C2/c (No. 15), 16 atoms in the conventional cell
Cell: a = 5.944 Å, b = 8.357 Å, c = 5.118 Å, β = 123.62 °
Cr ×4 at 0.7500 0.7500 0.5000; neighbours 6 F at 1.92 Å
F ×8 at 0.0844 0.6665 0.5826; neighbours 2 Cr at 1.92 Å
F ×4 at 0.5000 0.5830 0.2500; neighbours 2 Cr at 1.92 Å
Volume 52.9 Å³ per formula unit, formation energy -253 kcal/mol

### CrF4
Space group P1 (No. 1), 10 atoms in the conventional cell
Cell: a = 4.803 Å, b = 5.315 Å, c = 6.083 Å, α = 78.74 °, β = 67.05 °, γ = 89.44 °
Cr ×1 at 0.9832 0.4787 0.0030; neighbours 6 F at 1.71–2.03 Å
Cr ×1 at 0.4846 0.9816 0.9947; neighbours 6 F at 1.71–2.03 Å
F ×1 at 0.7352 0.1907 0.1078; neighbours 2 Cr at 1.80–2.03 Å
F ×1 at 0.0041 0.5655 0.7105; neighbours 1 Cr at 1.71 Å
F ×1 at 0.2630 0.8026 0.8899; neighbours 2 Cr at 1.80–2.03 Å
F ×1 at 0.3277 0.2905 0.8906; neighbours 2 Cr at 1.89 Å
F ×1 at 0.0233 0.4817 0.2711; neighbours 1 Cr at 1.72 Å
F ×1 at 0.2294 0.9733 0.2869; neighbours 1 Cr at 1.71 Å
F ×1 at 0.6447 0.6810 0.1052; neighbours 2 Cr at 1.89–1.90 Å
F ×1 at 0.8020 0.0597 0.7278; neighbours 1 Cr at 1.72 Å
Volume 69.9 Å³ per formula unit, formation energy -277 kcal/mol

### CrF4
Space group C2 (No. 5), 20 atoms in the conventional cell
Cell: a = 8.990 Å, b = 4.900 Å, c = 5.418 Å, β = 106.53 °
Cr ×4 at 0.3709 0.1739 0.6993; neighbours 6 F at 1.69–1.93 Å
F ×4 at 0.4876 0.4531 0.7498; neighbours 1 Cr at 1.70 Å
F ×2 at 0.5000 0.0040 0.0000; neighbours 2 Cr at 1.90 Å
F ×4 at 0.2627 0.8362 0.6012; neighbours 2 Cr at 1.90–1.92 Å
F ×2 at 0.5000 0.0278 0.5000; neighbours 2 Cr at 1.93 Å
F ×4 at 0.2462 0.2652 0.8676; neighbours 1 Cr at 1.69 Å
Volume 57.2 Å³ per formula unit, formation energy -283 kcal/mol

### CrF4
Space group P4_2/mnm (No. 136), 20 atoms in the conventional cell
Cell: a = 8.056 Å, c = 3.767 Å
Cr ×4 at 0.6360 0.3640 0.5000; neighbours 6 F at 1.69–1.93 Å
F ×4 at 0.6013 0.6013 0.5000; neighbours 2 Cr at 1.93 Å
F ×4 at 0.8718 0.8718 0.5000; neighbours 2 Cr at 1.89 Å
F ×8 at 0.6106 0.1555 0.5000; neighbours 1 Cr at 1.69 Å
Volume 61.1 Å³ per formula unit, formation energy -283 kcal/mol